Relaxed crystal structures (calculated, machine-learned potential, ±1.2 kcal/mol per atom)

CaH20B4N2
Space group Aea2 (No. 41), 108 atoms in the conventional cell
Cell: a = 8.088 Å, b = 13.039 Å, c = 8.042 Å
Ca ×4 at 0.0000 0.0000 0.7969
B ×8 at 0.4368 0.7864 0.2239
B ×8 at 0.7733 0.9913 0.0689
H ×8 at 0.4282 0.8585 0.7267
H ×8 at 0.4059 0.1372 0.8417
H ×8 at 0.4301 0.3038 0.4108
H ×8 at 0.4428 0.1659 0.1752
H ×8 at 0.3613 0.8341 0.3290
H ×8 at 0.1550 0.7649 0.6107
H ×8 at 0.3684 0.9899 0.0279
H ×8 at 0.1416 0.4351 0.5329
H ×8 at 0.2151 0.0222 0.2185
H ×8 at 0.3203 0.0863 0.4971
N ×8 at 0.4989 0.8165 0.8066
Volume 212.0 Å³ per formula unit, formation energy -205 kcal/mol

---

CaH14B2N2
Space group Pbcn (No. 60), 76 atoms in the conventional cell
Cell: a = 6.397 Å, b = 8.124 Å, c = 12.094 Å
Ca ×4 at 0.5000 0.7498 0.7500
B ×8 at 0.2682 0.0279 0.6590
H ×8 at 0.3209 0.8279 0.1666
H ×8 at 0.1025 0.9822 0.1093
H ×8 at 0.7656 0.8537 0.5510
H ×8 at 0.2962 0.3345 0.4749
H ×8 at 0.3845 0.7947 0.3848
H ×8 at 0.2423 0.0261 0.2523
H ×8 at 0.4037 0.0463 0.1093
N ×8 at 0.7419 0.7430 0.5879
Volume 157.1 Å³ per formula unit, formation energy -172 kcal/mol

---

NaCaH16B5O17
Space group P-1 (No. 2), 80 atoms in the conventional cell
Cell: a = 6.468 Å, b = 8.712 Å, c = 13.203 Å, α = 74.93 °, β = 76.76 °, γ = 72.18 °
Na ×2 at 0.7268 0.3630 0.4937
Ca ×2 at 0.2572 0.8253 0.0234
B ×2 at 0.5710 0.9341 0.1854
B ×2 at 0.6661 0.6148 0.2838
B ×2 at 0.6781 0.1752 0.2174
B ×2 at 0.7125 0.8119 0.0174
B ×2 at 0.2616 0.1754 0.2631
H ×2 at 0.7205 0.5547 0.9362
H ×2 at 0.3580 0.2684 0.4807
H ×2 at 0.0773 0.7567 0.8934
H ×2 at 0.7961 0.4575 0.1873
H ×2 at 0.0938 0.3559 0.3668
H ×2 at 0.5694 0.1393 0.4493
H ×2 at 0.2279 0.9581 0.2363
H ×2 at 0.9477 0.9216 0.1969
H ×2 at 0.0935 0.5459 0.1403
H ×2 at 0.3738 0.3758 0.1903
H ×2 at 0.0724 0.7541 0.2606
H ×2 at 0.3155 0.5377 0.3503
H ×2 at 0.8613 0.1548 0.3224
H ×2 at 0.9766 0.8817 0.4348
H ×2 at 0.5956 0.8160 0.3507
H ×2 at 0.9762 0.8830 0.4910
O ×2 at 0.6531 0.7877 0.2802
O ×2 at 0.5459 0.8710 0.1046
O ×2 at 0.3403 0.0140 0.2407
O ×2 at 0.7036 0.0426 0.1629
O ×2 at 0.8066 0.5625 0.1986
O ×2 at 0.4262 0.2628 0.2359
O ×2 at 0.6399 0.7249 0.9697
O ×2 at 0.7370 0.1133 0.3208
O ×2 at 0.8965 0.8665 0.9893
O ×2 at 0.7792 0.2956 0.1457
O ×2 at 0.5505 0.5387 0.3650
O ×2 at 0.0672 0.2313 0.3120
O ×2 at 0.0956 0.8523 0.2091
O ×2 at 0.2486 0.5314 0.1087
O ×2 at 0.1510 0.5658 0.3591
O ×2 at 0.5131 0.8072 0.4912
O ×2 at 0.8972 0.5855 0.5782
Volume 337.4 Å³ per formula unit, formation energy -1495 kcal/mol

* * *

Relaxed crystal structures (±5 kJ/mol per atom)

### CaNiH3BP2O10
Space group Cc (No. 9), 72 atoms in the conventional cell
Cell: a = 10.226 Å, b = 8.266 Å, c = 9.141 Å, β = 116.00 °
Ca ×4 at 0.9958 0.1314 0.2426; neighbours 8 O at 2.35–2.60 Å
Ni ×4 at 0.2513 0.7480 0.5002; neighbours 6 O at 2.02–2.08 Å
B ×4 at 0.0027 0.5257 0.2509; neighbours 4 O at 1.44–1.51 Å
P ×4 at 0.2864 0.4328 0.3272; neighbours 4 O at 1.51–1.57 Å
P ×4 at 0.7195 0.4373 0.1788; neighbours 4 O at 1.50–1.59 Å
H ×4 at 0.2353 0.2398 0.5075; neighbours 1 O at 1.03 Å
H ×4 at 0.0158 0.6697 0.0796; neighbours 1 O at 0.96 Å
H ×4 at 0.9840 0.6783 0.4145; neighbours 1 O at 0.97 Å
O ×4 at 0.1170 0.4116 0.2583; neighbours 1 B at 1.48 Å, 1 P at 1.57 Å, 1 Ca at 2.60 Å
O ×4 at 0.9418 0.6159 0.1002; neighbours 1 H at 0.96 Å, 1 B at 1.45 Å, 1 Ni at 2.08 Å
O ×4 at 0.8857 0.5889 0.7447; neighbours 1 B at 1.51 Å, 1 P at 1.55 Å, 1 Ca at 2.58 Å
O ×4 at 0.0587 0.6183 0.3994; neighbours 1 H at 0.97 Å, 1 B at 1.44 Å, 1 Ni at 2.07 Å
O ×4 at 0.1552 0.8111 0.0323; neighbours 1 H at 1.03 Å, 1 P at 1.59 Å, 1 Ca at 2.47 Å
O ×4 at 0.8489 0.8099 0.4673; neighbours 1 P at 1.54 Å, 1 Ca at 2.35 Å
O ×4 at 0.3349 0.3945 0.8831; neighbours 1 P at 1.52 Å, 1 Ni at 2.02 Å, 1 Ca at 2.50 Å
O ×4 at 0.6680 0.6053 0.1159; neighbours 1 P at 1.51 Å, 1 Ni at 2.03 Å, 1 Ca at 2.50 Å
O ×4 at 0.3357 0.5991 0.6960; neighbours 1 P at 1.51 Å, 1 Ni at 2.03 Å, 1 Ca at 2.43 Å
O ×4 at 0.6635 0.6009 0.8016; neighbours 1 P at 1.50 Å, 1 Ni at 2.06 Å, 1 Ca at 2.47 Å
Volume 173.6 Å³ per formula unit, formation energy -3967 kJ/mol

---

### CaH10B2O9
Space group P-1 (No. 2), 44 atoms in the conventional cell
Cell: a = 6.476 Å, b = 7.759 Å, c = 8.045 Å, α = 68.99 °, β = 68.42 °, γ = 73.92 °
Ca ×2 at 0.5953 0.0011 0.2359; neighbours 8 O at 2.35–3.15 Å
B ×2 at 0.8480 0.9999 0.7936; neighbours 4 O at 1.45–1.49 Å
B ×2 at 0.6240 0.3212 0.8436; neighbours 4 O at 1.44–1.48 Å
H ×2 at 0.1939 0.5682 0.5246; neighbours 1 O at 0.99 Å
H ×2 at 0.7625 0.4924 0.2758; neighbours 1 O at 0.98 Å
H ×2 at 0.1219 0.5223 0.3028; neighbours 1 O at 0.97 Å
H ×2 at 0.7080 0.6932 0.0456; neighbours 1 O at 0.97 Å
H ×2 at 0.0981 0.0797 0.5580; neighbours 1 O at 0.97 Å
H ×2 at 0.9951 0.1718 0.0072; neighbours 1 O at 0.97 Å
H ×2 at 0.9049 0.7696 0.7050; neighbours 1 O at 0.97 Å
H ×2 at 0.3233 0.6041 0.9579; neighbours 1 O at 0.98 Å
H ×2 at 0.3512 0.7513 0.5769; neighbours 1 O at 0.97 Å
H ×2 at 0.5877 0.6787 0.6048; neighbours 1 O at 0.99 Å
O ×2 at 0.2001 0.1132 0.2993; neighbours 1 H at 0.97 Å, 1 B at 1.49 Å, 1 Ca at 2.39 Å
O ×2 at 0.1395 0.5906 0.6481; neighbours 2 H at 0.98 Å
O ×2 at 0.0666 0.0614 0.6903; neighbours 1 H at 0.97 Å, 1 B at 1.46 Å, 1 Ca at 2.35 Å
O ×2 at 0.1465 0.1138 0.0151; neighbours 1 H at 0.97 Å, 1 B at 1.48 Å, 1 Ca at 2.38 Å
O ×2 at 0.5111 0.2058 0.4436; neighbours 2 H at 0.97 Å, 2 Ca at 2.46–2.52 Å
O ×2 at 0.3482 0.8533 0.1949; neighbours 2 B at 1.44 Å, 2 Ca at 2.38–3.15 Å
O ×2 at 0.7047 0.2816 0.0060; neighbours 1 H at 0.98 Å, 1 B at 1.48 Å, 1 Ca at 2.38 Å
O ×2 at 0.2602 0.5332 0.3156; neighbours 1 H at 0.97 Å, 1 B at 1.48 Å
O ×2 at 0.3831 0.4054 0.8816; neighbours 1 H at 0.97 Å, 1 B at 1.48 Å
Volume 173.0 Å³ per formula unit, formation energy -3717 kJ/mol

---

### CaH3B3O7
Space group P2_1/c (No. 14), 56 atoms in the conventional cell
Cell: a = 7.191 Å, b = 8.093 Å, c = 8.342 Å, β = 98.30 °
Ca ×4 at 0.4256 0.2923 0.6123; neighbours 8 O at 2.36–2.78 Å
B ×4 at 0.1891 0.4604 0.8313; neighbours 4 O at 1.46–1.49 Å
B ×4 at 0.7212 0.3523 0.3879; neighbours 4 O at 1.44–1.51 Å
B ×4 at 0.0160 0.3093 0.2836; neighbours 3 O at 1.35–1.37 Å
H ×4 at 0.1478 0.4528 0.0652; neighbours 1 O at 0.98 Å
H ×4 at 0.8142 0.4510 0.6164; neighbours 1 O at 0.97 Å
H ×4 at 0.6342 0.3838 0.9213; neighbours 1 O at 0.99 Å
O ×4 at 0.5763 0.2776 0.8829; neighbours 1 H at 0.99 Å, 1 B at 1.48 Å, 2 Ca at 2.36–2.40 Å
O ×4 at 0.6679 0.4549 0.2456; neighbours 2 B at 1.45 Å, 2 Ca at 2.50–2.78 Å
O ×4 at 0.1619 0.2919 0.7589; neighbours 2 B at 1.37–1.49 Å, 1 Ca at 2.40 Å
O ×4 at 0.2557 0.4446 0.0052; neighbours 1 H at 0.98 Å, 1 B at 1.47 Å, 1 Ca at 2.38 Å
O ×4 at 0.7029 0.4550 0.5365; neighbours 1 H at 0.97 Å, 1 B at 1.51 Å, 2 Ca at 2.50–2.54 Å
O ×4 at 0.9035 0.2762 0.3967; neighbours 2 B at 1.35–1.44 Å
O ×4 at 0.9915 0.4514 0.1940; neighbours 2 B at 1.37–1.47 Å
Volume 120.1 Å³ per formula unit, formation energy -3247 kJ/mol

---

### Ca2H3B5O11
Space group Cc (No. 9), 84 atoms in the conventional cell
Cell: a = 10.736 Å, b = 6.492 Å, c = 12.449 Å, β = 115.09 °
Ca ×4 at 0.7591 0.5928 0.6113; neighbours 9 O at 2.28–2.67 Å
Ca ×4 at 0.0445 0.4309 0.9110; neighbours 9 O at 2.31–2.82 Å
B ×4 at 0.7877 0.7677 0.8954; neighbours 3 O at 1.36 Å
B ×4 at 0.8826 0.1145 0.9364; neighbours 4 O at 1.44–1.51 Å
B ×4 at 0.7014 0.4096 0.8680; neighbours 4 O at 1.45–1.51 Å
B ×4 at 0.0349 0.1105 0.1593; neighbours 3 O at 1.36 Å
B ×4 at 0.4539 0.3790 0.8161; neighbours 4 O at 1.43–1.49 Å
H ×4 at 0.9223 0.2606 0.7137; neighbours 1 O at 0.97 Å
H ×4 at 0.0369 0.3845 0.6438; neighbours 1 O at 1.05 Å
H ×4 at 0.0282 0.2533 0.5365; neighbours 1 O at 0.97 Å
O ×4 at 0.2848 0.4588 0.9399; neighbours 2 B at 1.36–1.47 Å, 1 Ca at 2.46 Å
O ×4 at 0.9522 0.3988 0.7068; neighbours 1 H at 0.97 Å, 2 Ca at 2.28–2.31 Å
O ×4 at 0.5945 0.3083 0.8903; neighbours 2 B at 1.45–1.47 Å, 2 Ca at 2.54–2.64 Å
O ×4 at 0.8357 0.3225 0.9398; neighbours 2 B at 1.45 Å, 2 Ca at 2.52–2.65 Å
O ×4 at 0.9166 0.0818 0.8376; neighbours 2 B at 1.43 Å, 1 Ca at 2.61 Å
O ×4 at 0.8653 0.7202 0.8356; neighbours 2 B at 1.37–1.49 Å, 2 Ca at 2.57–2.66 Å
O ×4 at 0.9281 0.1393 0.1893; neighbours 2 B at 1.36–1.49 Å, 1 Ca at 2.40 Å
O ×4 at 0.6677 0.4170 0.7410; neighbours 2 B at 1.37–1.47 Å, 1 Ca at 2.49 Å
O ×4 at 0.5183 0.5960 0.0445; neighbours 2 B at 1.37–1.51 Å, 2 Ca at 2.66–2.82 Å
O ×4 at 0.7080 0.6249 0.9154; neighbours 2 B at 1.36–1.51 Å, 2 Ca at 2.64–2.67 Å
O ×4 at 0.0865 0.3586 0.5882; neighbours 2 H at 0.97–1.05 Å, 2 Ca at 2.46 Å
Volume 196.5 Å³ per formula unit, formation energy -5260 kJ/mol